## Crystal structures (calculated, from a machine-learned potential, ±0.05 eV/atom)

LiPm2Os
Space group Fm-3m (No. 225), 16 atoms in the conventional cell
Cell: a = 7.021 Å
Li ×4; neighbours 8 Pm at 3.04 Å
Pm ×8; neighbours 4 Os at 3.04 Å, 4 Li at 3.04 Å, 18 Pm at 3.51–4.96 Å
Os ×4; neighbours 8 Pm at 3.04 Å
Volume 86.5 Å³ per formula unit, formation energy -0.082 eV/atom

AlSeCl7
Space group P1 (No. 1), 18 atoms in the conventional cell
Cell: a = 6.362 Å, b = 8.352 Å, c = 9.772 Å, α = 82.32 °, β = 76.83 °, γ = 83.89 °
Al ×1; neighbours 4 Cl at 2.10–2.16 Å
Al ×1; neighbours 4 Cl at 2.12–2.17 Å
Se ×1; neighbours 2 Cl at 2.09–2.10 Å
Se ×1; neighbours 3 Cl at 2.12–2.14 Å
Cl ×1; neighbours 1 Al at 2.14 Å
Cl ×1; neighbours 1 Al at 2.10 Å
Cl ×1; neighbours 1 Al at 2.16 Å
Cl ×1; neighbours 1 Se at 2.09 Å
Cl ×1; neighbours 1 Al at 2.17 Å
Cl ×1; neighbours 1 Al at 2.15 Å
Cl ×1; neighbours 1 Se at 2.10 Å
Cl ×1
Cl ×1; neighbours 1 Se at 2.12 Å
Cl ×1; neighbours 1 Se at 2.13 Å
Cl ×1; neighbours 1 Se at 2.14 Å
Cl ×1; neighbours 1 Al at 2.14 Å
Cl ×1; neighbours 1 Al at 2.12 Å
Cl ×1; neighbours 1 Al at 2.15 Å
Volume 249.7 Å³ per formula unit, formation energy -0.934 eV/atom

LiPd2Ag
Space group Cmmm (No. 65), 8 atoms in the conventional cell
Cell: a = 5.466 Å, b = 7.771 Å, c = 2.770 Å
Li ×2; neighbours 2 Ag at 2.73 Å, 8 Pd at 2.75 Å, 2 Li at 2.77 Å
Ag ×2; neighbours 2 Li at 2.73 Å, 8 Pd at 2.75 Å, 2 Ag at 2.77 Å
Pd ×4; neighbours 4 Pd at 2.73–2.77 Å, 4 Li at 2.75 Å, 4 Ag at 2.75 Å
Volume 58.8 Å³ per formula unit, formation energy -0.204 eV/atom